Ternary oxides from Fe2O3 and oxides of the lanthanides (computed, ±4 kcal/mol)

- La: reaction 3 La2O3 + Fe2O3 → 2 La3FeO6, reaction energy per formula unit formed -11 kcal/mol
- Nd: reaction 3 Nd2O3 + Fe2O3 → 2 Nd3FeO6, reaction energy per formula unit formed -10 kcal/mol
- Sm: reaction 3 Sm2O3 + Fe2O3 → 2 Sm3FeO6, reaction energy per formula unit formed -7 kcal/mol
- Eu: reaction 3 Eu2O3 + Fe2O3 → 2 Eu3FeO6, reaction energy per formula unit formed -4 kcal/mol
- Gd: reaction 3 Gd2O3 + Fe2O3 → 2 Gd3FeO6, reaction energy per formula unit formed -7 kcal/mol


Ternary oxides from Al2O3 and oxides of the lanthanides (±30 kJ/mol)

element: La, Sm, Eu, Gd, Tb, Dy, Ho, Er, Tm, Lu
reaction: 3 La2O3 + 5 Al2O3 -> 2 La3Al5O12, 3 Sm2O3 + 5 Al2O3 -> 2 Sm3Al5O12, 3 Eu2O3 + 5 Al2O3 -> 2 Eu3Al5O12, 3 Gd2O3 + 5 Al2O3 -> 2 Gd3Al5O12, 3 Tb2O3 + 5 Al2O3 -> 2 Tb3Al5O12, 3 Dy2O3 + 5 Al2O3 -> 2 Dy3Al5O12, 3 Ho2O3 + 5 Al2O3 -> 2 Ho3Al5O12, 3 Er2O3 + 5 Al2O3 -> 2 Er3Al5O12, 3 Tm2O3 + 5 Al2O3 -> 2 Tm3Al5O12, 3 Lu2O3 + 5 Al2O3 -> 2 Lu3Al5O12
energy per formula unit of product (kJ/mol): -46, -98, -85, -101, -106, -112, -114, -117, -112, -86
change in volume (%): 3.9, -1.2, -1.1, -1.1, -0.8, -0.5, -0.5, -0.5, -0.4, -0.2


Ternary oxides from CaO and oxides of the 3d metals (±11 kJ/mol)

element: Sc, Cr, Fe
reaction: Sc2O3 + CaO -> CaSc2O4, Cr2O3 + CaO -> CaCr2O4, Fe2O3 + CaO -> CaFe2O4
reaction energy per formula unit formed (kJ/mol): -14, -55, -32


Ternary oxides from MnO and oxides of group 14

| element | reaction | reaction energy per formula unit formed (kJ/mol) |
| --- | --- | --- |
| Si | SiO2 + 2 MnO ⟶ Mn2SiO4 | −53 |
| Ge | GeO2 + 2 MnO ⟶ Mn2GeO4 | −52 |
| Sn | SnO2 + 2 MnO ⟶ Mn2SnO4 | −18 |


Crystal structures (±0.03 eV per atom)

### Li7Co3Mn2O12
Space group P1 (No. 1), 24 atoms in the conventional cell
Cell: a = 4.858 Å, b = 5.716 Å, c = 7.527 Å, α = 78.05 °, β = 77.33 °, γ = 73.11 °
Li ×1 at 0.4900 0.3383 0.1847; neighbours 6 O at 1.97–2.21 Å
Li ×1 at 0.0066 0.8243 0.6548; neighbours 6 O at 1.94–2.18 Å
Li ×1 at 0.9864 0.1777 0.3518; neighbours 6 O at 1.93–2.22 Å
Li ×1 at 0.5014 0.6553 0.8084; neighbours 6 O at 1.97–2.28 Å
Li ×1 at 0.5077 0.0063 0.5067; neighbours 6 O at 2.02–2.18 Å
Li ×1 at 0.0031 0.4996 0.9940; neighbours 6 O at 1.95–2.13 Å
Li ×1 at 0.4994 0.4935 0.5066; neighbours 6 O at 1.98–2.08 Å
Mn ×1 at 0.0003 0.0043 0.9956; neighbours 6 O at 1.88–1.94 Å
Mn ×1 at 0.4988 0.8267 0.1752; neighbours 6 O at 1.83–1.98 Å
Co ×1 at 0.0013 0.3356 0.6628; neighbours 6 O at 1.89–1.97 Å
Co ×1 at 0.9990 0.6655 0.3358; neighbours 6 O at 1.87–1.98 Å
Co ×1 at 0.5015 0.1682 0.8302; neighbours 6 O at 1.87–1.96 Å
O ×1 at 0.7587 0.3102 0.9085; neighbours 1 Mn at 1.88 Å, 2 Co at 1.92–1.96 Å, 3 Li at 2.09–2.21 Å
O ×1 at 0.2520 0.8305 0.3962; neighbours 1 Mn at 1.83 Å, 1 Co at 1.92 Å, 4 Li at 2.03–2.18 Å
O ×1 at 0.2537 0.1456 0.0737; neighbours 2 Mn at 1.90–1.97 Å, 1 Co at 1.96 Å, 3 Li at 2.08–2.22 Å
O ×1 at 0.7780 0.6511 0.5734; neighbours 2 Co at 1.87 Å, 4 Li at 1.94–2.10 Å
O ×1 at 0.7527 0.9873 0.2364; neighbours 2 Mn at 1.91–1.94 Å, 1 Co at 1.98 Å, 3 Li at 2.05–2.18 Å
O ×1 at 0.2502 0.4735 0.7529; neighbours 2 Co at 1.88–1.92 Å, 4 Li at 1.95–2.09 Å
O ×1 at 0.2222 0.3519 0.4227; neighbours 2 Co at 1.87 Å, 4 Li at 1.93–2.12 Å
O ×1 at 0.7473 0.8521 0.9298; neighbours 2 Mn at 1.89–1.98 Å, 1 Co at 1.96 Å, 3 Li at 2.06–2.28 Å
O ×1 at 0.7519 0.1698 0.6023; neighbours 2 Co at 1.87–1.91 Å, 4 Li at 1.98–2.02 Å
O ×1 at 0.2460 0.6900 0.0899; neighbours 2 Mn at 1.91–1.94 Å, 1 Co at 1.98 Å, 3 Li at 2.09–2.22 Å
O ×1 at 0.2439 0.0152 0.7632; neighbours 1 Mn at 1.89 Å, 2 Co at 1.92–1.97 Å, 3 Li at 2.07–2.17 Å
O ×1 at 0.7476 0.5277 0.2445; neighbours 1 Mn at 1.83 Å, 1 Co at 1.93 Å, 4 Li at 2.03–2.10 Å
Volume 192.8 Å³ per formula unit, formation energy -46.50 eV per formula unit

---

### SrCaEuSbO6
Space group P-4n2 (No. 118), 20 atoms in the conventional cell
Cell: a = 5.761 Å, c = 8.378 Å
Sr ×2 at 0.0000 0.5000 0.7500; neighbours 12 O at 2.62–3.30 Å
Ca ×2 at 0.5000 0.0000 0.7500; neighbours 8 O at 2.49–2.88 Å
Eu ×2 at 0.0000 0.0000 0.5000; neighbours 6 O at 2.22–2.26 Å
Sb ×2 at 0.0000 0.0000 0.0000; neighbours 6 O at 1.97 Å
O ×4 at 0.0000 0.0000 0.7649; neighbours 1 Sb at 1.97 Å, 1 Eu at 2.22 Å, 2 Ca at 2.88 Å, 2 Sr at 2.88 Å
O ×8 at 0.3391 0.1977 0.5094; neighbours 1 Sb at 1.97 Å, 1 Eu at 2.26 Å, 1 Ca at 2.49 Å, 2 Sr at 2.62–3.30 Å
Volume 139.0 Å³ per formula unit, formation energy -28.31 eV per formula unit
Same arrangement of atoms: SrCaYBiO6, BaYSnSbO6


Ternary oxides from Ag2O and oxides of the alkali metals (±5 kJ/mol)

| element | reaction | reaction energy per formula unit formed (kJ/mol) |
| --- | --- | --- |
| Li | Li2O + Ag2O = 2 LiAgO | -12 |
| Na | Na2O + Ag2O = 2 NaAgO | -42 |
| K | K2O + Ag2O = 2 KAgO | -66 |
| Rb | Rb2O + Ag2O = 2 RbAgO | -73 |
| Cs | Cs2O + Ag2O = 2 CsAgO | -73 |


Average voltages against K, lowest structures at 0 K (±0.14 V)

- EuNb2O6: step EuNb2O6 to KEuNb2O6, K per unit of it 0 to 1, voltage against K metal 1.64 V
- FeCPO7: step K2FeCPO7 to K3FeCPO7, K per unit of it 2 to 3, voltage against K metal 2.87 V
- FeO2: step KFeO2 to K3Fe2O4, K per unit of it 1 to 1.5, voltage against K metal 0.22 V


Ternary oxides from P2O5 and oxides of the pnictogens (±0.1 eV)

| element | reaction | reaction energy per formula unit formed (eV) |
| --- | --- | --- |
| As | As2O3 + P2O5 → 2 AsPO4 | −0.64 |
| Sb | Sb2O3 + P2O5 → 2 SbPO4 | −1.18 |
| Bi | Bi2O3 + P2O5 → 2 BiPO4 | −1.73 |


Ternary oxides from Sm2O3 and oxides of group 4 (±4 kcal/mol)

element,reaction,reaction energy per formula unit formed (kcal/mol),change in volume (%)
Ti,2 TiO2 + Sm2O3 -> Sm2Ti2O7,-27,-6.4
Zr,2 ZrO2 + Sm2O3 -> Sm2Zr2O7,-10,-1.5
Hf,2 HfO2 + Sm2O3 -> Sm2Hf2O7,-14,-1.5


Crystal structures (±0.7 kcal/mol per atom)

Sb5O7F
Space group P2_1/c (No. 14), 52 atoms in the conventional cell
Cell: a = 6.641 Å, b = 12.602 Å, c = 13.339 Å, β = 119.62 °
Sb ×4 at 0.5367 0.7436 0.5933; neighbours 3 O at 1.96–2.06 Å
Sb ×4 at 0.1564 0.7516 0.2396; neighbours 3 O at 1.99–2.05 Å
Sb ×4 at 0.8447 0.7296 0.9354; neighbours 3 O at 1.92–2.08 Å
Sb ×4 at 0.8199 0.0458 0.0643; neighbours 3 O at 1.94–2.00 Å
Sb ×4 at 0.1810 0.9475 0.4014; neighbours 3 O at 2.02–2.06 Å, 1 F at 2.17 Å
O ×4 at 0.4993 0.6048 0.5186; neighbours 2 Sb at 1.97–1.99 Å
O ×4 at 0.9507 0.3889 0.9982; neighbours 2 Sb at 1.92–2.06 Å
O ×4 at 0.4138 0.8280 0.4521; neighbours 2 Sb at 1.96–2.02 Å
O ×4 at 0.8860 0.1745 0.9973; neighbours 2 Sb at 1.97–2.00 Å
O ×4 at 0.0309 0.3354 0.2078; neighbours 2 Sb at 2.01 Å
O ×4 at 0.0886 0.6136 0.2886; neighbours 2 Sb at 1.94–1.99 Å
O ×4 at 0.1567 0.2441 0.4097; neighbours 3 Sb at 2.05–2.08 Å
F ×4 at 0.7359 0.0525 0.7370; neighbours 1 Sb at 2.17 Å
Volume 242.6 Å³ per formula unit, formation energy -450 kcal/mol

LiTiSe2O
Space group P3m1 (No. 156), 15 atoms in the conventional cell
Cell: a = 3.462 Å, c = 25.755 Å
Li ×1 at 0.6667 0.3333 0.6668; neighbours 3 O at 2.00 Å
Li ×1 at 0.3333 0.6667 0.3346; neighbours 3 O at 2.00 Å
Li ×1 at 0.0000 0.0000 0.0005; neighbours 3 O at 2.00 Å
Ti ×1 at 0.6667 0.3333 0.8320; neighbours 6 Se at 2.54 Å
Ti ×1 at 0.0000 0.0000 0.1675; neighbours 6 Se at 2.54 Å
Ti ×1 at 0.3333 0.6667 0.4994; neighbours 6 Se at 2.54 Å
Se ×1 at 0.0000 0.0000 0.7714; neighbours 3 Ti at 2.54 Å
Se ×1 at 0.6667 0.3333 0.2281; neighbours 3 Ti at 2.54 Å
Se ×1 at 0.0000 0.0000 0.5599; neighbours 3 Ti at 2.54 Å
Se ×1 at 0.3333 0.6667 0.8926; neighbours 3 Ti at 2.54 Å
Se ×1 at 0.6667 0.3333 0.4388; neighbours 3 Ti at 2.54 Å
Se ×1 at 0.3333 0.6667 0.1069; neighbours 3 Ti at 2.54 Å
O ×1 at 0.0000 0.0000 0.3345; neighbours 3 Li at 2.00 Å
O ×1 at 0.3333 0.6667 0.6667; neighbours 3 Li at 2.00 Å
O ×1 at 0.6667 0.3333 0.0005; neighbours 3 Li at 2.00 Å
Volume 89.1 Å³ per formula unit, formation energy -125 kcal/mol